Relaxed crystal structures (calculated, from a machine-learned potential, ±1.2 kcal/mol per atom)

### BaGaH3B4O10
Space group C2/c (No. 15), 152 atoms in the conventional cell
Cell: a = 12.359 Å, b = 7.095 Å, c = 19.296 Å, β = 106.87 °
Ba ×8 at 0.7061 0.3269 0.1021; neighbours 11 O at 2.64–3.61 Å
Ga ×8 at 0.3541 0.3198 0.0585; neighbours 5 O at 1.86–2.05 Å
B ×8 at 0.6529 0.7564 0.1036; neighbours 4 O at 1.46 Å
B ×8 at 0.4468 0.6938 0.0719; neighbours 3 O at 1.35–1.40 Å
B ×8 at 0.5108 0.0145 0.0781; neighbours 3 O at 1.35–1.39 Å
B ×8 at 0.8335 0.7711 0.2051; neighbours 3 O at 1.35–1.38 Å
H ×8 at 0.4563 0.2965 0.2977; neighbours 1 O at 0.98 Å
H ×8 at 0.4021 0.5838 0.2045; neighbours 1 O at 0.97 Å
H ×8 at 0.8498 0.1956 0.2568; neighbours 1 O at 0.98 Å
O ×8 at 0.6204 0.9552 0.0972; neighbours 2 B at 1.36–1.46 Å, 1 Ba at 2.83 Å
O ×8 at 0.4883 0.1979 0.0615; neighbours 1 B at 1.35 Å, 1 Ga at 1.86 Å, 1 Ba at 2.73 Å
O ×8 at 0.4233 0.8863 0.0722; neighbours 2 B at 1.39 Å, 2 Ba at 2.94–3.61 Å
O ×8 at 0.3543 0.5822 0.0488; neighbours 1 B at 1.36 Å, 1 Ga at 1.87 Å, 2 Ba at 2.86–2.92 Å
O ×8 at 0.5544 0.6299 0.0906; neighbours 2 B at 1.35–1.47 Å, 1 Ba at 2.82 Å
O ×8 at 0.7237 0.7106 0.1772; neighbours 2 B at 1.38–1.47 Å, 1 Ba at 3.06 Å
O ×8 at 0.7135 0.7068 0.0512; neighbours 1 B at 1.47 Å, 2 Ga at 1.88–2.05 Å, 1 Ba at 2.88 Å
O ×8 at 0.3985 0.3307 0.1639; neighbours 1 B at 1.35 Å, 1 Ga at 1.95 Å
O ×8 at 0.8747 0.7705 0.2799; neighbours 1 H at 0.98 Å, 1 B at 1.38 Å, 1 Ba at 2.77 Å
O ×8 at 0.3730 0.7058 0.2126; neighbours 2 H at 0.97 Å, 1 Ba at 2.64 Å
Volume 202.4 Å³ per formula unit, formation energy −1066 kcal/mol

### Ba3Ga2H4B10O23
Space group Fdd2 (No. 43), 336 atoms in the conventional cell
Cell: a = 7.193 Å, b = 45.647 Å, c = 12.227 Å
Ba ×16 at 0.3856 0.5940 0.5050; neighbours 10 O at 2.76–2.92 Å
Ba ×8 at 0.5000 0.5000 0.7419; neighbours 9 O at 2.52–3.43 Å
Ga ×16 at 0.3675 0.5832 0.8309; neighbours 4 O at 1.82–1.84 Å
B ×16 at 0.6157 0.4814 0.4708; neighbours 4 O at 1.43–1.50 Å
B ×16 at 0.6943 0.5830 0.7082; neighbours 4 O at 1.45–1.50 Å
B ×16 at 0.4298 0.5895 0.0624; neighbours 3 O at 1.35–1.41 Å
B ×16 at 0.6755 0.5286 0.3775; neighbours 3 O at 1.36–1.38 Å
B ×16 at 0.5154 0.5983 0.2506; neighbours 3 O at 1.35–1.39 Å
H ×16 at 0.3058 0.5481 0.2881; neighbours 1 O at 0.97 Å
H ×16 at 0.8632 0.4679 0.5295; neighbours 1 O at 0.96 Å
O ×16 at 0.3300 0.6001 0.2761; neighbours 2 B at 1.37–1.50 Å, 2 Ba at 2.84–2.92 Å
O ×16 at 0.6416 0.6022 0.3311; neighbours 1 B at 1.35 Å, 1 Ga at 1.84 Å, 1 Ba at 2.84 Å
O ×16 at 0.7248 0.4997 0.3954; neighbours 2 B at 1.38–1.47 Å, 1 Ba at 2.73 Å
O ×16 at 0.9941 0.5902 0.4585; neighbours 1 B at 1.35 Å, 1 Ga at 1.84 Å, 1 Ba at 2.88 Å
O ×16 at 0.3052 0.5446 0.8237; neighbours 1 B at 1.36 Å, 1 Ga at 1.82 Å, 1 Ba at 2.67 Å
O ×16 at 0.7495 0.5851 0.5909; neighbours 2 B at 1.36–1.49 Å, 1 Ba at 2.85 Å
O ×16 at 0.6958 0.5525 0.7459; neighbours 1 H at 0.97 Å, 1 B at 1.46 Å, 1 Ba at 2.78 Å
O ×8 at 0.5000 0.5000 0.5362; neighbours 2 B at 1.43 Å, 1 Ba at 2.52 Å
O ×16 at 0.0673 0.5922 0.6438; neighbours 2 B at 1.39–1.41 Å, 1 Ba at 2.85 Å
O ×16 at 0.7346 0.4632 0.5396; neighbours 1 H at 0.96 Å, 1 B at 1.46 Å, 2 Ba at 2.78–3.43 Å
O ×16 at 0.5113 0.5958 0.7181; neighbours 1 B at 1.45 Å, 1 Ga at 1.82 Å, 2 Ba at 2.76–2.92 Å
O ×16 at 0.5046 0.5394 0.4070; neighbours 2 B at 1.37–1.50 Å, 1 Ba at 2.89 Å
Volume 501.8 Å³ per formula unit, formation energy −2547 kcal/mol

### Ba4GaH7B10O24
Space group Cc (No. 9), 184 atoms in the conventional cell
Cell: a = 6.985 Å, b = 12.176 Å, c = 22.436 Å, β = 96.98 °
Ba ×4 at 0.7012 0.0825 0.9264; neighbours 13 O at 2.69–3.59 Å
Ba ×4 at 0.6863 0.4234 0.8173; neighbours 11 O at 2.70–3.50 Å
Ba ×4 at 0.6006 0.2002 0.5633; neighbours 10 O at 2.73–2.91 Å
Ba ×4 at 0.1698 0.2398 0.6929; neighbours 10 O at 2.63–3.45 Å
Ga ×4 at 0.6116 0.4679 0.0415; neighbours 4 O at 1.81–1.86 Å
B ×4 at 0.1894 0.0946 0.9394; neighbours 3 O at 1.36 Å
B ×4 at 0.2911 0.2083 0.8557; neighbours 4 O at 1.45–1.54 Å
B ×4 at 0.0548 0.2799 0.9128; neighbours 4 O at 1.44–1.53 Å
B ×4 at 0.9398 0.1873 0.8128; neighbours 4 O at 1.47–1.49 Å
B ×4 at 0.7110 0.0223 0.7828; neighbours 4 O at 1.45–1.51 Å
B ×4 at 0.6994 0.1793 0.7185; neighbours 4 O at 1.44–1.52 Å
B ×4 at 0.8128 0.0009 0.6824; neighbours 3 O at 1.36–1.38 Å
B ×4 at 0.2628 0.4449 0.5726; neighbours 4 O at 1.44–1.52 Å
B ×4 at 0.9213 0.3989 0.5782; neighbours 3 O at 1.36–1.37 Å
B ×4 at 0.1352 0.2553 0.5434; neighbours 4 O at 1.45–1.51 Å
H ×4 at 0.5080 0.1816 0.8048; neighbours 1 O at 0.98 Å
H ×4 at 0.8731 0.3918 0.9496; neighbours 1 O at 0.97 Å
H ×4 at 0.1524 0.3960 0.8382; neighbours 1 O at 0.98 Å
H ×4 at 0.5989 0.3267 0.6789; neighbours 1 O at 0.96 Å
H ×4 at 0.9427 0.2081 0.4645; neighbours 1 O at 0.97 Å
H ×4 at 0.7537 0.4808 0.6627; neighbours 1 O at 0.98 Å
H ×4 at 0.3908 0.0345 0.7165; neighbours 1 O at 0.99 Å
O ×4 at 0.6758 0.4937 0.9651; neighbours 1 B at 1.36 Å, 1 Ga at 1.85 Å, 2 Ba at 3.43–3.49 Å
O ×4 at 0.3065 0.1042 0.8948; neighbours 2 B at 1.37–1.54 Å, 2 Ba at 2.77–2.87 Å
O ×4 at 0.0802 0.1812 0.9554; neighbours 2 B at 1.37–1.53 Å, 2 Ba at 2.81–2.91 Å
O ×4 at 0.2389 0.3001 0.8915; neighbours 2 B at 1.45 Å, 1 Ba at 3.54 Å
O ×4 at 0.4776 0.2315 0.8365; neighbours 1 H at 0.98 Å, 1 B at 1.45 Å, 2 Ba at 2.81–3.01 Å
O ×4 at 0.0083 0.3767 0.9470; neighbours 1 H at 0.97 Å, 1 B at 1.47 Å, 3 Ba at 2.77–3.50 Å
O ×4 at 0.9035 0.2542 0.8651; neighbours 2 B at 1.44–1.48 Å, 2 Ba at 2.70–2.95 Å
O ×4 at 0.1461 0.1837 0.8052; neighbours 2 B at 1.46–1.47 Å, 2 Ba at 2.63–3.19 Å
O ×4 at 0.8692 0.0735 0.8216; neighbours 2 B at 1.46–1.49 Å, 2 Ba at 2.75–2.88 Å
O ×4 at 0.8368 0.2402 0.7582; neighbours 2 B at 1.44–1.49 Å, 2 Ba at 2.86–2.90 Å
O ×4 at 0.0867 0.4582 0.8167; neighbours 1 H at 0.98 Å, 1 B at 1.45 Å, 2 Ba at 2.83–2.92 Å
O ×4 at 0.5857 0.1034 0.7497; neighbours 2 B at 1.45 Å, 1 Ba at 3.45 Å
O ×4 at 0.5599 0.2517 0.6832; neighbours 1 H at 0.96 Å, 1 B at 1.47 Å, 2 Ba at 2.76–2.81 Å
O ×4 at 0.2952 0.4517 0.7370; neighbours 2 B at 1.38–1.51 Å, 2 Ba at 2.86–3.10 Å
O ×4 at 0.8005 0.1127 0.6744; neighbours 2 B at 1.37–1.52 Å, 2 Ba at 2.91–2.99 Å
O ×4 at 0.3377 0.4306 0.6370; neighbours 2 B at 1.36–1.48 Å, 1 Ba at 2.95 Å
O ×4 at 0.8531 0.0304 0.5416; neighbours 1 B at 1.44 Å, 1 Ga at 1.81 Å, 2 Ba at 2.80–3.01 Å
O ×4 at 0.0526 0.4781 0.5702; neighbours 2 B at 1.36–1.52 Å, 2 Ba at 2.73–3.59 Å
O ×4 at 0.7362 0.4216 0.5888; neighbours 1 B at 1.37 Å, 1 Ga at 1.86 Å, 1 Ba at 2.89 Å
O ×4 at 0.2799 0.3404 0.5438; neighbours 2 B at 1.44 Å, 2 Ba at 2.79–2.81 Å
O ×4 at 0.9723 0.2901 0.5779; neighbours 2 B at 1.37–1.51 Å, 2 Ba at 2.80–2.84 Å
O ×4 at 0.2194 0.1577 0.5730; neighbours 1 B at 1.45 Å, 1 Ga at 1.81 Å, 2 Ba at 2.75–2.93 Å
O ×4 at 0.0661 0.2397 0.4794; neighbours 1 H at 0.97 Å, 1 B at 1.47 Å, 1 Ba at 2.69 Å
O ×4 at 0.2571 0.0095 0.7035; neighbours 2 H at 0.98 Å, 2 Ba at 2.86 Å
Volume 473.5 Å³ per formula unit, formation energy −2715 kcal/mol

### BaGaH3B4O10
Space group P1 (No. 1), 38 atoms in the conventional cell
Cell: a = 7.058 Å, b = 7.079 Å, c = 9.814 Å, α = 107.73 °, β = 90.52 °, γ = 118.99 °
Ba ×1 at 0.0843 0.2962 0.7069; neighbours 10 O at 2.64–3.10 Å
Ba ×1 at 0.9349 0.7096 0.2941; neighbours 11 O at 2.74–3.55 Å
Ga ×1 at 0.4008 0.9136 0.6178; neighbours 5 O at 1.86–2.04 Å
Ga ×1 at 0.6236 0.0920 0.3818; neighbours 5 O at 1.86–2.04 Å
B ×1 at 0.7074 0.4068 0.7076; neighbours 4 O at 1.46–1.48 Å
B ×1 at 0.3091 0.6015 0.2916; neighbours 4 O at 1.46 Å
B ×1 at 0.5625 0.6348 0.6492; neighbours 3 O at 1.34–1.40 Å
B ×1 at 0.4529 0.3644 0.3377; neighbours 3 O at 1.35–1.39 Å
B ×1 at 0.9445 0.7538 0.6442; neighbours 3 O at 1.35–1.40 Å
B ×1 at 0.0769 0.2529 0.3540; neighbours 3 O at 1.35–1.40 Å
B ×1 at 0.6358 0.2430 0.9101; neighbours 3 O at 1.34–1.38 Å
B ×1 at 0.3817 0.7592 0.0882; neighbours 3 O at 1.35–1.38 Å
H ×1 at 0.6379 0.1779 0.0937; neighbours 1 O at 0.98 Å
H ×1 at 0.3847 0.8295 0.9041; neighbours 1 O at 0.99 Å
H ×1 at 0.1285 0.3178 0.0219; neighbours 1 O at 0.98 Å
H ×1 at 0.8212 0.6859 0.9803; neighbours 1 O at 0.98 Å
H ×1 at 0.0240 0.0520 0.9761; neighbours 1 O at 0.97 Å
H ×1 at 0.7599 0.8660 0.0791; neighbours 1 O at 0.97 Å
O ×1 at 0.5346 0.4605 0.6940; neighbours 2 B at 1.36–1.46 Å, 1 Ba at 2.83 Å
O ×1 at 0.4807 0.5431 0.2973; neighbours 2 B at 1.36–1.46 Å, 1 Ba at 2.83 Å
O ×1 at 0.3821 0.6402 0.6114; neighbours 1 B at 1.34 Å, 1 Ga at 1.86 Å, 1 Ba at 2.77 Å
O ×1 at 0.6317 0.3537 0.3728; neighbours 1 B at 1.35 Å, 1 Ga at 1.86 Å, 1 Ba at 2.74 Å
O ×1 at 0.7716 0.7973 0.6379; neighbours 2 B at 1.40 Å, 2 Ba at 2.96–3.55 Å
O ×1 at 0.2445 0.2005 0.3480; neighbours 2 B at 1.39 Å, 1 Ba at 2.94 Å
O ×1 at 0.1273 0.8956 0.6026; neighbours 1 B at 1.36 Å, 1 Ga at 1.87 Å, 2 Ba at 2.87–2.92 Å
O ×1 at 0.8979 0.1132 0.3995; neighbours 1 B at 1.36 Å, 1 Ga at 1.87 Å, 2 Ba at 2.87–2.90 Å
O ×1 at 0.9188 0.5758 0.6818; neighbours 2 B at 1.35–1.48 Å, 1 Ba at 2.81 Å
O ×1 at 0.1006 0.4334 0.3205; neighbours 2 B at 1.35–1.48 Å, 1 Ba at 2.79 Å
O ×1 at 0.6447 0.1798 0.6020; neighbours 1 B at 1.46 Å, 2 Ga at 1.89–2.04 Å, 1 Ba at 2.88 Å
O ×1 at 0.3780 0.8298 0.3974; neighbours 1 B at 1.46 Å, 2 Ga at 1.88–2.04 Å, 1 Ba at 2.89 Å
O ×1 at 0.7535 0.4179 0.8567; neighbours 2 B at 1.38–1.47 Å, 1 Ba at 3.10 Å
O ×1 at 0.2492 0.5960 0.1460; neighbours 2 B at 1.38–1.47 Å, 1 Ba at 2.96 Å
O ×1 at 0.6956 0.3082 0.0590; neighbours 1 H at 0.98 Å, 1 B at 1.38 Å, 1 Ba at 2.75 Å
O ×1 at 0.3146 0.7005 0.9416; neighbours 1 H at 0.99 Å, 1 B at 1.38 Å, 1 Ba at 2.75 Å
O ×1 at 0.4808 0.0276 0.8264; neighbours 1 B at 1.34 Å, 1 Ga at 1.92 Å
O ×1 at 0.5654 0.9596 0.1677; neighbours 1 B at 1.35 Å, 1 Ga at 1.97 Å
O ×1 at 0.0787 0.1765 0.9378; neighbours 2 H at 0.97 Å, 1 Ba at 2.64 Å
O ×1 at 0.8789 0.8340 0.0613; neighbours 2 H at 0.97 Å, 1 Ba at 2.77 Å
Volume 200.6 Å³ per formula unit, formation energy −1067 kcal/mol